Crystal structures (computed, from a machine-learned potential, ±5 kJ/mol per atom)

### Ho2Se3
Space group Fddd (No. 70), 80 atoms in the conventional cell, origin choice 2
Cell: a = 8.151 Å, b = 11.398 Å, c = 24.257 Å
Ho ×16 at 0.6250 0.1250 0.8786; neighbours 6 Se at 2.82–2.85 Å
Ho ×16 at 0.6250 0.6250 0.0407; neighbours 6 Se at 2.82–2.85 Å
Se ×32 at 0.3663 0.6225 0.7941; neighbours 4 Ho at 2.82–2.85 Å
Se ×16 at 0.6336 0.8750 0.8750; neighbours 4 Ho at 2.84 Å
Volume 140.9 Å³ per formula unit, formation energy -1038 kJ/mol

### LiH2ClO5
Space group C2/c (No. 15), 72 atoms in the conventional cell
Cell: a = 14.137 Å, b = 5.267 Å, c = 10.231 Å, β = 111.73 °
Li ×4 at 0.2500 0.7500 0.0000; neighbours 6 O at 2.05–2.16 Å
Li ×4 at 0.5000 0.9335 0.2500; neighbours 6 O at 2.07–2.20 Å
H ×8 at 0.4013 0.9547 0.9832; neighbours 1 O at 0.97 Å
H ×8 at 0.3582 0.1460 0.0607; neighbours 1 O at 0.97 Å
Cl ×8 at 0.3706 0.4550 0.2923; neighbours 4 O at 1.43 Å
O ×8 at 0.2894 0.4546 0.3443; neighbours 1 Cl at 1.43 Å, 1 Li at 2.16 Å
O ×8 at 0.4306 0.2278 0.3379; neighbours 1 Cl at 1.44 Å, 1 Li at 2.20 Å
O ×8 at 0.3295 0.4594 0.1404; neighbours 1 Cl at 1.44 Å, 1 Li at 2.11 Å
O ×8 at 0.4336 0.6741 0.3445; neighbours 1 Cl at 1.43 Å, 1 Li at 2.09 Å
O ×8 at 0.3783 0.9702 0.0610; neighbours 2 H at 0.97 Å, 2 Li at 2.05–2.07 Å
Volume 88.5 Å³ per formula unit, formation energy -743 kJ/mol

### Nd3SmGa4O12
Space group Pm (No. 6), 20 atoms in the conventional cell
Cell: a = 5.387 Å, b = 7.649 Å, c = 5.492 Å, β = 90.05 °
Nd ×1 at 0.0100 0.5000 0.0464; neighbours 10 O at 2.34–3.16 Å
Nd ×1 at 0.5103 0.0000 0.4544; neighbours 10 O at 2.34–3.15 Å
Nd ×1 at 0.9894 0.0000 0.9529; neighbours 10 O at 2.34–3.15 Å
Sm ×1 at 0.4892 0.5000 0.5498; neighbours 10 O at 2.31–3.19 Å
Ga ×2 at 0.9998 0.7491 0.4998; neighbours 6 O at 1.97–1.98 Å
Ga ×2 at 0.5001 0.2506 0.0007; neighbours 6 O at 1.96–1.99 Å
O ×1 at 0.5822 0.5000 0.9761; neighbours 2 Ga at 1.96 Å, 2 Nd at 2.34–3.11 Å, 2 Sm at 2.39–3.19 Å
O ×1 at 0.9129 0.5000 0.4798; neighbours 2 Ga at 1.97 Å, 2 Sm at 2.31–3.13 Å, 2 Nd at 2.44–3.16 Å
O ×1 at 0.4179 0.0000 0.0207; neighbours 2 Ga at 1.97 Å, 4 Nd at 2.34–3.15 Å
O ×1 at 0.0816 0.0000 0.5188; neighbours 2 Ga at 1.97 Å, 4 Nd at 2.34–3.15 Å
O ×2 at 0.2081 0.7059 0.7918; neighbours 2 Ga at 1.97 Å, 2 Nd at 2.36–2.69 Å, 1 Sm at 2.56 Å
O ×2 at 0.2943 0.2959 0.2943; neighbours 2 Ga at 1.98 Å, 1 Sm at 2.35 Å, 2 Nd at 2.57–2.69 Å
O ×2 at 0.7935 0.2067 0.2066; neighbours 2 Ga at 1.97 Å, 3 Nd at 2.36–2.68 Å
O ×2 at 0.7073 0.7931 0.7073; neighbours 2 Ga at 1.97 Å, 2 Nd at 2.36–2.57 Å, 1 Sm at 2.67 Å
Volume 226.3 Å³ per formula unit, formation energy -5937 kJ/mol

### Na4Fe6O13
Space group Iba2 (No. 45), 92 atoms in the conventional cell
Cell: a = 10.468 Å, b = 18.746 Å, c = 5.125 Å
Na ×8 at 0.8532 0.1553 0.0131; neighbours 8 O at 2.41–2.67 Å
Na ×8 at 0.8808 0.3324 0.9970; neighbours 9 O at 2.36–2.69 Å
Fe ×8 at 0.6307 0.4610 0.0866; neighbours 5 O at 1.79–2.06 Å
Fe ×8 at 0.8748 0.2352 0.5027; neighbours 6 O at 1.82–2.31 Å
Fe ×8 at 0.9000 0.4482 0.4915; neighbours 5 O at 1.70–2.08 Å
O ×4 at 0.0000 0.0000 0.3216; neighbours 4 Fe at 1.96–2.06 Å
O ×8 at 0.6420 0.3688 0.9994; neighbours 2 Fe at 1.79–1.96 Å, 3 Na at 2.53–2.67 Å
O ×8 at 0.7278 0.4625 0.4236; neighbours 3 Fe at 1.86–2.00 Å, 1 Na at 2.41 Å
O ×8 at 0.7483 0.2489 0.2531; neighbours 2 Fe at 1.84–1.86 Å, 4 Na at 2.39–2.48 Å
O ×8 at 0.8919 0.3580 0.4812; neighbours 2 Fe at 1.70–2.31 Å, 4 Na at 2.43–2.69 Å
O ×8 at 0.9233 0.4527 0.8936; neighbours 3 Fe at 1.92–2.08 Å, 1 Na at 2.36 Å
O ×8 at 0.9986 0.2373 0.2471; neighbours 2 Fe at 1.82–1.84 Å, 4 Na at 2.47–2.57 Å
Volume 251.4 Å³ per formula unit, formation energy -3381 kJ/mol